Mixtures of solids and their lowest-energy products at 0 K (computed, from a machine-learned potential)

ZnF2 + CeF4: no products of lower energy found
RbI + ErI3: no products of lower energy found
6 HfSe2 + 8 Sc = 3 Hf2Se + Sc2Se3 + 6 ScSe   -295 ± 20 kcal/mol
BaCl2 + AcCl3: no products of lower energy found
Ta3N5 + 5 Tm = 3 Ta + 5 TmN   -259 ± 30 kcal/mol
RuBr3 + AcBr3: no products of lower energy found
GaCl3 + SbCl5: no products of lower energy found
SrSe + Ti: no products of lower energy found
AuF3 + RhF3: no products of lower energy found
MnF2 + ZnF2: no products of lower energy found

* * *

Reactions of solids, 0 K

3 ZnF2 + 2 GaN → Zn3N2 + 2 GaF3
Formation energies (eV): ZnF2 -8.0066; GaN -1.3666; Zn3N2 -0.2394; GaF3 -11.7646.
ΔE = 1×(-0.2394) + 2×(-11.7646) − 3×(-8.0066) − 2×(-1.3666) ≈ 2.98 ± 0.4 eV

Rb2Te + CaSe → Rb2Se + CaTe
Formation energies (eV): Rb2Te -3.52; CaSe -4.63; Rb2Se -3.75; CaTe -3.79.
ΔE = 1×(-3.75) + 1×(-3.79) − 1×(-3.52) − 1×(-4.63) = 0.61 ± 0.15 eV

Mg3N2 + 2 NdBr3 → 3 MgBr2 + 2 NdN
Formation energies (eV): Mg3N2 -4.5347; NdBr3 -8.7234; MgBr2 -5.3064; NdN -3.1589.
ΔE = 3×(-5.3064) + 2×(-3.1589) − 1×(-4.5347) − 2×(-8.7234) ≈ -0.26 ± 0.4 eV

* * *

ZnQF6 in R-3 (No. 148): Q = Ni, Pd and Pt (±0.7 kcal/mol per atom)

ZnNiF6: a 4.798 Å; c 13.087 Å; volume per formula unit 87.0 Å³; Q–F distance 1.77 Å; formation energy from the elements -346 kcal/mol. ZnPdF6: a 4.909 Å; c 13.581 Å; volume per formula unit 94.5 Å³; Q–F distance 1.89 Å; formation energy from the elements -327 kcal/mol. ZnPtF6: a 4.943 Å; c 13.731 Å; volume per formula unit 96.8 Å³; Q–F distance 1.93 Å; formation energy from the elements -346 kcal/mol.

* * *

Crystal structures of Zn3MnF6 (±1.5 kcal/mol)

A) P1, 130.7 Å³ per formula unit, energy above the lowest 0.0 kcal/mol
   Mn: 7 F at 2.05–2.40 Å
   Zn: 3 to 6 F at 1.96–2.17 Å, 0 to 1 Zn at 2.38 Å
   F: 1 to 3 Zn at 1.96–2.17 Å, 0 to 2 Mn at 2.05–2.40 Å
B) P-1, 152.7 Å³ per formula unit, energy above the lowest 16.5 kcal/mol
   Mn: 6 F at 2.04–2.14 Å
   Zn: 3 to 4 F at 1.87–2.09 Å, 0 to 1 Zn at 2.36 Å
   F: 1 to 2 Zn at 1.87–2.09 Å, 1 Mn at 2.04–2.14 Å